Crystal structures (calculated, ±0.03 eV per atom)

### Na2LiFeCPO7
Space group P1 (No. 1), 52 atoms in the conventional cell
Cell: a = 6.655 Å, b = 8.680 Å, c = 10.036 Å, α = 87.83 °, β = 89.87 °, γ = 87.75 °
Na ×1 at 0.7776 0.0921 0.3897; neighbours 6 O at 2.18–2.80 Å
Na ×1 at 0.0104 0.2533 0.6371; neighbours 7 O at 2.35–2.69 Å
Na ×1 at 0.0095 0.2562 0.1173; neighbours 7 O at 2.24–3.04 Å
Na ×1 at 0.5132 0.2600 0.1333; neighbours 7 O at 2.25–2.93 Å
Na ×1 at 0.4887 0.7427 0.8764; neighbours 7 O at 2.29–2.84 Å
Na ×1 at 0.9933 0.7440 0.8735; neighbours 7 O at 2.28–2.81 Å
Na ×1 at 0.4858 0.7471 0.3675; neighbours 7 O at 2.27–2.76 Å
Na ×1 at 0.9986 0.7416 0.3713; neighbours 7 O at 2.29–2.79 Å
Li ×1 at 0.7174 0.0890 0.8753; neighbours 3 O at 2.03–2.09 Å
Li ×1 at 0.5437 0.2904 0.6182; neighbours 4 O at 2.01–2.13 Å
Li ×1 at 0.2525 0.8968 0.6173; neighbours 4 O at 1.95–2.35 Å
Li ×1 at 0.2445 0.8923 0.1095; neighbours 4 O at 1.95–2.19 Å
Fe ×1 at 0.2688 0.3528 0.8868; neighbours 5 O at 2.03–2.16 Å
Fe ×1 at 0.2583 0.3550 0.3981; neighbours 5 O at 2.04–2.14 Å
Fe ×1 at 0.7400 0.6543 0.6122; neighbours 6 O at 2.06–2.23 Å
Fe ×1 at 0.7452 0.6461 0.1117; neighbours 6 O at 2.06–2.47 Å
P ×1 at 0.7545 0.4059 0.8561; neighbours 4 O at 1.53–1.55 Å
P ×1 at 0.7551 0.4165 0.3644; neighbours 4 O at 1.53–1.55 Å
P ×1 at 0.2515 0.5896 0.6474; neighbours 4 O at 1.54 Å
P ×1 at 0.2476 0.5900 0.1428; neighbours 4 O at 1.53 Å
C ×1 at 0.2556 0.0481 0.8559; neighbours 3 O at 1.28 Å
C ×1 at 0.2397 0.0486 0.3544; neighbours 3 O at 1.28–1.30 Å
C ×1 at 0.7319 0.9484 0.6452; neighbours 3 O at 1.28 Å
C ×1 at 0.7499 0.9488 0.1327; neighbours 3 O at 1.27–1.30 Å
O ×1 at 0.7325 0.0930 0.6668; neighbours 1 C at 1.28 Å, 2 Li at 2.09–2.13 Å, 2 Na at 2.37–2.80 Å
O ×1 at 0.7712 0.0877 0.1637; neighbours 1 C at 1.27 Å, 3 Na at 2.24–2.27 Å
O ×1 at 0.2577 0.0701 0.9818; neighbours 1 C at 1.29 Å, 1 Li at 1.97 Å, 2 Na at 2.67–2.89 Å
O ×1 at 0.2251 0.0626 0.4807; neighbours 1 C at 1.28 Å, 1 Li at 1.95 Å, 1 Na at 2.69 Å
O ×1 at 0.2798 0.1630 0.7727; neighbours 1 C at 1.29 Å, 1 Fe at 2.04 Å, 1 Na at 2.35 Å
O ×1 at 0.2641 0.1701 0.2781; neighbours 1 C at 1.30 Å, 1 Fe at 2.04 Å, 2 Na at 2.34–2.42 Å
O ×1 at 0.9513 0.3126 0.8838; neighbours 1 P at 1.53 Å, 1 Fe at 2.16 Å, 2 Na at 2.40–2.57 Å
O ×1 at 0.5851 0.3029 0.9071; neighbours 1 P at 1.54 Å, 1 Li at 2.06 Å, 1 Fe at 2.14 Å, 1 Na at 2.34 Å
O ×1 at 0.9460 0.3245 0.4099; neighbours 1 P at 1.53 Å, 1 Fe at 2.11 Å, 3 Na at 2.36–3.04 Å
O ×1 at 0.5777 0.3201 0.4146; neighbours 1 P at 1.55 Å, 1 Li at 2.06 Å, 1 Fe at 2.14 Å, 2 Na at 2.36–2.93 Å
O ×1 at 0.7287 0.4354 0.7035; neighbours 1 P at 1.55 Å, 1 Li at 2.01 Å, 1 Fe at 2.08 Å, 1 Na at 2.51 Å
O ×1 at 0.2743 0.4285 0.5892; neighbours 1 P at 1.54 Å, 1 Fe at 2.05 Å, 1 Li at 2.13 Å, 1 Na at 2.40 Å
O ×1 at 0.7507 0.4330 0.2106; neighbours 1 P at 1.54 Å, 1 Fe at 2.07 Å, 2 Na at 2.37–2.47 Å
O ×1 at 0.2551 0.4334 0.0774; neighbours 1 P at 1.53 Å, 1 Fe at 2.06 Å, 2 Na at 2.29–2.31 Å
O ×1 at 0.7494 0.5621 0.9225; neighbours 1 P at 1.53 Å, 1 Fe at 2.06 Å, 2 Na at 2.33–2.35 Å
O ×1 at 0.2564 0.5685 0.8003; neighbours 1 P at 1.54 Å, 1 Fe at 2.03 Å, 2 Na at 2.35–2.41 Å
O ×1 at 0.7447 0.5779 0.4199; neighbours 1 P at 1.53 Å, 1 Fe at 2.06 Å, 2 Na at 2.27–2.29 Å
O ×1 at 0.2490 0.5634 0.2955; neighbours 1 P at 1.54 Å, 1 Fe at 2.05 Å, 2 Na at 2.37–2.42 Å
O ×1 at 0.4216 0.6952 0.6014; neighbours 1 P at 1.54 Å, 1 Li at 2.05 Å, 1 Fe at 2.14 Å, 2 Na at 2.41–2.84 Å
O ×1 at 0.0563 0.6780 0.6042; neighbours 1 P at 1.54 Å, 1 Fe at 2.12 Å, 1 Li at 2.35 Å, 2 Na at 2.41–2.81 Å
O ×1 at 0.4261 0.6895 0.1019; neighbours 1 P at 1.54 Å, 1 Li at 2.10 Å, 1 Fe at 2.14 Å, 2 Na at 2.33–2.76 Å
O ×1 at 0.0603 0.6895 0.1010; neighbours 1 P at 1.54 Å, 1 Fe at 2.15 Å, 1 Li at 2.19 Å, 2 Na at 2.35–2.79 Å
O ×1 at 0.7310 0.8491 0.7437; neighbours 1 C at 1.29 Å, 1 Fe at 2.18 Å, 2 Na at 2.29–2.32 Å
O ×1 at 0.7400 0.8420 0.2263; neighbours 1 C at 1.30 Å, 1 Fe at 2.09 Å, 3 Na at 2.36–2.79 Å
O ×1 at 0.7337 0.8957 0.5272; neighbours 1 C at 1.29 Å, 3 Na at 2.18–2.70 Å, 1 Fe at 2.23 Å
O ×1 at 0.7380 0.9103 0.0108; neighbours 1 C at 1.28 Å, 1 Li at 2.03 Å, 1 Fe at 2.47 Å, 2 Na at 2.61–2.65 Å
O ×1 at 0.2317 0.9143 0.8102; neighbours 1 C at 1.28 Å, 1 Li at 1.95 Å, 2 Na at 2.28–2.31 Å
O ×1 at 0.2291 0.9177 0.3011; neighbours 1 C at 1.28 Å, 1 Li at 1.95 Å, 2 Na at 2.30 Å
Volume 144.7 Å³ per formula unit, formation energy -28.42 eV per formula unit

### Na5LiFe2C2P2O14
Space group P1 (No. 1), 26 atoms in the conventional cell
Cell: a = 5.086 Å, b = 6.516 Å, c = 8.827 Å, α = 89.16 °, β = 89.21 °, γ = 89.76 °
Na ×1 at 0.7631 0.2343 0.0829; neighbours 6 O at 2.30–2.62 Å
Na ×1 at 0.2515 0.5020 0.2577; neighbours 7 O at 2.31–2.68 Å
Na ×1 at 0.7500 0.5009 0.7400; neighbours 7 O at 2.25–2.78 Å
Na ×1 at 0.7506 0.9978 0.7377; neighbours 7 O at 2.25–2.77 Å
Na ×1 at 0.2348 0.7614 0.9188; neighbours 6 O at 2.28–2.71 Å
Li ×1 at 0.2215 0.0248 0.2866; neighbours 4 O at 2.04–2.18 Å
Fe ×1 at 0.2200 0.2484 0.6458; neighbours 6 O at 2.05–2.37 Å
Fe ×1 at 0.7823 0.7547 0.3489; neighbours 6 O at 2.06–2.27 Å
P ×1 at 0.7051 0.2471 0.4109; neighbours 4 O at 1.53–1.55 Å
P ×1 at 0.3045 0.7539 0.5812; neighbours 4 O at 1.53–1.54 Å
C ×1 at 0.7231 0.7531 0.0587; neighbours 3 O at 1.28 Å
C ×1 at 0.2699 0.2394 0.9465; neighbours 3 O at 1.28 Å
O ×1 at 0.2781 0.2304 0.0915; neighbours 1 C at 1.28 Å, 1 Li at 2.18 Å, 3 Na at 2.32–2.62 Å
O ×1 at 0.9509 0.7460 0.1204; neighbours 1 C at 1.29 Å, 1 Fe at 2.18 Å, 2 Na at 2.28–2.51 Å
O ×1 at 0.5176 0.7677 0.1444; neighbours 1 C at 1.29 Å, 1 Fe at 2.27 Å, 2 Na at 2.40–2.47 Å
O ×1 at 0.8210 0.0685 0.3185; neighbours 1 P at 1.54 Å, 1 Fe at 2.07 Å, 1 Li at 2.07 Å, 1 Na at 2.35 Å
O ×1 at 0.7626 0.4421 0.3160; neighbours 1 P at 1.54 Å, 1 Fe at 2.06 Å, 3 Na at 2.48–2.68 Å
O ×1 at 0.1772 0.7650 0.4255; neighbours 1 P at 1.53 Å, 1 Li at 2.09 Å, 1 Fe at 2.13 Å, 1 Na at 2.31 Å
O ×1 at 0.4037 0.2222 0.4286; neighbours 1 P at 1.55 Å, 1 Li at 2.04 Å, 1 Fe at 2.13 Å, 1 Na at 2.48 Å
O ×1 at 0.6059 0.7534 0.5616; neighbours 1 P at 1.54 Å, 1 Fe at 2.07 Å, 2 Na at 2.37 Å
O ×1 at 0.8289 0.2552 0.5671; neighbours 1 P at 1.53 Å, 1 Fe at 2.12 Å, 2 Na at 2.26 Å
O ×1 at 0.2225 0.5599 0.6723; neighbours 1 P at 1.54 Å, 1 Fe at 2.05 Å, 3 Na at 2.50–2.78 Å
O ×1 at 0.2223 0.9367 0.6809; neighbours 1 P at 1.54 Å, 1 Fe at 2.05 Å, 3 Na at 2.38–2.77 Å
O ×1 at 0.4822 0.2451 0.8655; neighbours 1 C at 1.29 Å, 1 Fe at 2.37 Å, 3 Na at 2.39–2.41 Å
O ×1 at 0.0475 0.2430 0.8778; neighbours 1 C at 1.29 Å, 1 Fe at 2.22 Å, 3 Na at 2.30–2.56 Å
O ×1 at 0.7033 0.7469 0.9144; neighbours 1 C at 1.28 Å, 4 Na at 2.25–2.71 Å
Volume 292.5 Å³ per formula unit, formation energy -56.71 eV per formula unit

### Na3Li3Fe2C2P2O14
Space group P1 (No. 1), 52 atoms in the conventional cell
Cell: a = 6.512 Å, b = 8.576 Å, c = 10.106 Å, α = 94.56 °, β = 90.33 °, γ = 90.46 °
Na ×1 at 0.2251 0.0845 0.6114; neighbours 5 O at 2.13–2.62 Å
Na ×1 at 0.0072 0.2596 0.3639; neighbours 7 O at 2.29–2.90 Å
Na ×1 at 0.0037 0.2755 0.8730; neighbours 7 O at 2.20–2.98 Å
Na ×1 at 0.4908 0.2705 0.8654; neighbours 7 O at 2.21–3.03 Å
Na ×1 at 0.5099 0.7351 0.1306; neighbours 7 O at 2.29–2.80 Å
Na ×1 at 0.5148 0.7401 0.6337; neighbours 7 O at 2.28–2.94 Å
Li ×1 at 0.2530 0.0978 0.1023; neighbours 4 O at 1.97–2.15 Å
Li ×1 at 0.4845 0.2734 0.3562; neighbours 5 O at 2.12–2.37 Å
Li ×1 at 0.9866 0.7276 0.1317; neighbours 5 O at 2.03–2.21 Å
Li ×1 at 0.9847 0.7205 0.6327; neighbours 5 O at 2.08–2.27 Å
Li ×1 at 0.7558 0.8959 0.3910; neighbours 4 O at 1.94–2.16 Å
Li ×1 at 0.7675 0.9018 0.8954; neighbours 4 O at 1.94–2.20 Å
Fe ×1 at 0.7459 0.3407 0.1119; neighbours 6 O at 2.06–2.38 Å
Fe ×1 at 0.7435 0.3442 0.6041; neighbours 6 O at 2.05–2.46 Å
Fe ×1 at 0.2419 0.6610 0.3903; neighbours 6 O at 2.08–2.18 Å
Fe ×1 at 0.2451 0.6624 0.8945; neighbours 6 O at 2.08–2.23 Å
P ×1 at 0.2478 0.4074 0.1426; neighbours 4 O at 1.52–1.55 Å
P ×1 at 0.2447 0.4196 0.6363; neighbours 4 O at 1.52–1.55 Å
P ×1 at 0.7488 0.5904 0.3602; neighbours 4 O at 1.53–1.55 Å
P ×1 at 0.7546 0.5964 0.8641; neighbours 4 O at 1.52–1.55 Å
C ×1 at 0.7497 0.0436 0.1575; neighbours 3 O at 1.28–1.30 Å
C ×1 at 0.7677 0.0427 0.6539; neighbours 3 O at 1.28 Å
C ×1 at 0.2514 0.9454 0.3301; neighbours 3 O at 1.28 Å
C ×1 at 0.2446 0.9534 0.8554; neighbours 3 O at 1.27–1.30 Å
O ×1 at 0.2688 0.0862 0.2975; neighbours 1 C at 1.28 Å, 2 Li at 1.99–2.17 Å, 1 Na at 2.34 Å
O ×1 at 0.2399 0.0969 0.8328; neighbours 1 C at 1.27 Å, 3 Na at 2.20–2.23 Å
O ×1 at 0.7497 0.0712 0.0343; neighbours 1 C at 1.29 Å, 1 Li at 1.94 Å, 1 Fe at 2.38 Å, 2 Na at 2.98–3.03 Å
O ×1 at 0.7720 0.0647 0.5299; neighbours 1 C at 1.28 Å, 1 Li at 1.94 Å, 1 Fe at 2.46 Å, 1 Na at 2.90 Å
O ×1 at 0.7281 0.1608 0.2452; neighbours 1 C at 1.30 Å, 1 Fe at 2.13 Å, 1 Li at 2.14 Å, 1 Na at 2.29 Å
O ×1 at 0.7471 0.1633 0.7378; neighbours 1 C at 1.29 Å, 1 Fe at 2.14 Å, 2 Na at 2.27–2.31 Å
O ×1 at 0.0597 0.3007 0.1074; neighbours 1 P at 1.55 Å, 1 Fe at 2.08 Å, 1 Li at 2.15 Å, 2 Na at 2.39–2.67 Å
O ×1 at 0.4327 0.3085 0.0925; neighbours 1 P at 1.54 Å, 1 Fe at 2.06 Å, 1 Li at 2.15 Å, 1 Na at 2.33 Å
O ×1 at 0.0556 0.3191 0.5924; neighbours 1 P at 1.54 Å, 1 Fe at 2.05 Å, 3 Na at 2.32–2.91 Å
O ×1 at 0.4308 0.3207 0.5874; neighbours 1 P at 1.55 Å, 1 Fe at 2.05 Å, 1 Li at 2.37 Å, 2 Na at 2.45–2.90 Å
O ×1 at 0.2662 0.4358 0.2950; neighbours 1 P at 1.54 Å, 1 Fe at 2.10 Å, 1 Li at 2.12 Å, 1 Na at 2.40 Å
O ×1 at 0.7269 0.4309 0.4159; neighbours 1 P at 1.53 Å, 1 Fe at 2.10 Å, 1 Li at 2.12 Å, 1 Na at 2.39 Å
O ×1 at 0.2512 0.4440 0.7890; neighbours 1 P at 1.54 Å, 1 Fe at 2.08 Å, 2 Na at 2.33–2.36 Å
O ×1 at 0.7454 0.4415 0.9274; neighbours 1 P at 1.52 Å, 1 Fe at 2.12 Å, 2 Na at 2.25 Å
O ×1 at 0.2359 0.5619 0.0791; neighbours 1 P at 1.52 Å, 1 Fe at 2.12 Å, 1 Li at 2.21 Å, 1 Na at 2.34 Å
O ×1 at 0.7809 0.5659 0.2087; neighbours 1 P at 1.54 Å, 1 Fe at 2.10 Å, 1 Li at 2.12 Å, 1 Na at 2.46 Å
O ×1 at 0.2406 0.5793 0.5801; neighbours 1 P at 1.52 Å, 1 Fe at 2.09 Å, 1 Li at 2.11 Å, 1 Na at 2.28 Å
O ×1 at 0.7802 0.5669 0.7123; neighbours 1 P at 1.55 Å, 1 Li at 2.08 Å, 1 Fe at 2.13 Å, 1 Na at 2.46 Å
O ×1 at 0.5605 0.6951 0.3893; neighbours 1 P at 1.54 Å, 1 Fe at 2.09 Å, 1 Li at 2.13 Å, 2 Na at 2.49–2.68 Å
O ×1 at 0.9285 0.6884 0.4246; neighbours 1 P at 1.55 Å, 1 Fe at 2.08 Å, 2 Li at 2.13–2.16 Å
O ×1 at 0.5622 0.6964 0.8937; neighbours 1 P at 1.54 Å, 1 Fe at 2.08 Å, 1 Li at 2.20 Å, 2 Na at 2.42–2.70 Å
O ×1 at 0.9329 0.7009 0.9226; neighbours 1 P at 1.55 Å, 2 Li at 2.08–2.13 Å, 1 Fe at 2.08 Å
O ×1 at 0.2206 0.8306 0.2415; neighbours 1 C at 1.29 Å, 1 Li at 2.03 Å, 1 Fe at 2.18 Å, 1 Na at 2.32 Å
O ×1 at 0.2348 0.8456 0.7582; neighbours 1 C at 1.30 Å, 1 Fe at 2.17 Å, 1 Li at 2.27 Å, 2 Na at 2.37–2.62 Å
O ×1 at 0.2650 0.9108 0.4508; neighbours 1 C at 1.28 Å, 2 Na at 2.13–2.94 Å, 1 Fe at 2.18 Å
O ×1 at 0.2589 0.9122 0.9745; neighbours 1 C at 1.28 Å, 1 Li at 1.97 Å, 1 Fe at 2.23 Å, 1 Na at 2.80 Å
O ×1 at 0.7712 0.9058 0.1952; neighbours 1 C at 1.28 Å, 2 Li at 1.99–2.15 Å, 1 Na at 2.29 Å
O ×1 at 0.7842 0.9066 0.6966; neighbours 1 C at 1.28 Å, 2 Li at 2.02–2.13 Å, 1 Na at 2.31 Å
Volume 281.3 Å³ per formula unit, formation energy -57.05 eV per formula unit

### Na5LiFe2C2P2O14
Space group P1 (No. 1), 52 atoms in the conventional cell
Cell: a = 6.535 Å, b = 8.797 Å, c = 10.187 Å, α = 89.26 °, β = 89.85 °, γ = 86.33 °
Na ×1 at 0.7485 0.9209 0.1200; neighbours 6 O at 2.29–2.73 Å
Na ×1 at 0.7234 0.9204 0.6165; neighbours 6 O at 2.28–2.65 Å
Na ×1 at 0.9834 0.7390 0.3767; neighbours 7 O at 2.27–2.77 Å
Na ×1 at 0.4839 0.7385 0.3739; neighbours 7 O at 2.24–2.72 Å
Na ×1 at 0.9808 0.7389 0.8715; neighbours 7 O at 2.26–2.77 Å
Na ×1 at 0.4884 0.7384 0.8771; neighbours 7 O at 2.25–2.83 Å
Na ×1 at 0.5201 0.2588 0.1287; neighbours 7 O at 2.33–2.61 Å
Na ×1 at 0.5107 0.2616 0.6151; neighbours 7 O at 2.26–2.90 Å
Na ×1 at 0.0196 0.2576 0.6266; neighbours 7 O at 2.27–2.88 Å
Na ×1 at 0.2664 0.0808 0.8890; neighbours 6 O at 2.32–2.60 Å
Li ×1 at 0.0485 0.2904 0.1059; neighbours 4 O at 2.02–2.12 Å
Li ×1 at 0.1969 0.0676 0.3764; neighbours 3 O at 2.03–2.12 Å
Fe ×1 at 0.2410 0.6457 0.1106; neighbours 6 O at 2.05–2.59 Å
Fe ×1 at 0.2365 0.6480 0.6089; neighbours 6 O at 2.05–2.35 Å
Fe ×1 at 0.7758 0.3446 0.3870; neighbours 6 O at 2.06–2.27 Å
Fe ×1 at 0.7638 0.3508 0.8913; neighbours 6 O at 2.06–2.29 Å
P ×1 at 0.7539 0.5821 0.1539; neighbours 4 O at 1.53–1.55 Å
P ×1 at 0.7428 0.5855 0.6462; neighbours 4 O at 1.52–1.54 Å
P ×1 at 0.2596 0.4033 0.3483; neighbours 4 O at 1.53–1.55 Å
P ×1 at 0.2585 0.4146 0.8539; neighbours 4 O at 1.53–1.55 Å
C ×1 at 0.2296 0.9571 0.1385; neighbours 3 O at 1.28 Å
C ×1 at 0.2448 0.9447 0.6378; neighbours 3 O at 1.27–1.29 Å
C ×1 at 0.7565 0.0546 0.3634; neighbours 3 O at 1.28 Å
C ×1 at 0.7534 0.0594 0.8623; neighbours 3 O at 1.28 Å
O ×1 at 0.7152 0.9149 0.3567; neighbours 1 C at 1.28 Å, 4 Na at 2.24–2.65 Å
O ×1 at 0.7139 0.9191 0.8530; neighbours 1 C at 1.28 Å, 4 Na at 2.25–2.73 Å
O ×1 at 0.2316 0.8771 0.0329; neighbours 1 C at 1.29 Å, 1 Fe at 2.17 Å, 3 Na at 2.32–2.68 Å
O ×1 at 0.2210 0.8966 0.5200; neighbours 1 C at 1.29 Å, 1 Li at 2.08 Å, 1 Fe at 2.35 Å, 2 Na at 2.61 Å
O ×1 at 0.2130 0.8902 0.2507; neighbours 1 C at 1.29 Å, 1 Li at 2.03 Å, 2 Na at 2.42–2.48 Å, 1 Fe at 2.59 Å
O ×1 at 0.2263 0.8512 0.7354; neighbours 1 C at 1.29 Å, 1 Fe at 2.22 Å, 3 Na at 2.37–2.60 Å
O ×1 at 0.9278 0.6839 0.1123; neighbours 1 P at 1.55 Å, 1 Fe at 2.05 Å, 3 Na at 2.33–2.77 Å
O ×1 at 0.5515 0.6728 0.1166; neighbours 1 P at 1.55 Å, 1 Fe at 2.06 Å, 3 Na at 2.53–2.72 Å
O ×1 at 0.9227 0.6825 0.6074; neighbours 1 P at 1.54 Å, 1 Fe at 2.05 Å, 3 Na at 2.40–2.77 Å
O ×1 at 0.5464 0.6817 0.6063; neighbours 1 P at 1.54 Å, 1 Fe at 2.07 Å, 3 Na at 2.44–2.83 Å
O ×1 at 0.7595 0.5602 0.3038; neighbours 1 P at 1.54 Å, 1 Fe at 2.06 Å, 2 Na at 2.34–2.42 Å
O ×1 at 0.2433 0.5588 0.4149; neighbours 1 P at 1.53 Å, 1 Fe at 2.14 Å, 2 Na at 2.28–2.33 Å
O ×1 at 0.7441 0.5626 0.7968; neighbours 1 P at 1.54 Å, 1 Fe at 2.08 Å, 2 Na at 2.36–2.39 Å
O ×1 at 0.2475 0.5709 0.9179; neighbours 1 P at 1.53 Å, 1 Fe at 2.08 Å, 2 Na at 2.26 Å
O ×1 at 0.7768 0.4268 0.0880; neighbours 1 P at 1.53 Å, 1 Li at 2.09 Å, 1 Fe at 2.12 Å, 1 Na at 2.34 Å
O ×1 at 0.2357 0.4289 0.1981; neighbours 1 P at 1.55 Å, 1 Li at 2.02 Å, 1 Fe at 2.10 Å, 1 Na at 2.42 Å
O ×1 at 0.7568 0.4312 0.5798; neighbours 1 P at 1.52 Å, 1 Fe at 2.12 Å, 2 Na at 2.27–2.29 Å
O ×1 at 0.2501 0.4352 0.7035; neighbours 1 P at 1.54 Å, 1 Fe at 2.09 Å, 2 Na at 2.38–2.40 Å
O ×1 at 0.4649 0.3160 0.3775; neighbours 1 P at 1.53 Å, 1 Fe at 2.07 Å, 2 Na at 2.48–2.61 Å
O ×1 at 0.0925 0.2988 0.3967; neighbours 1 P at 1.55 Å, 1 Fe at 2.09 Å, 1 Li at 2.12 Å, 1 Na at 2.42 Å
O ×1 at 0.4547 0.3195 0.8929; neighbours 1 P at 1.54 Å, 1 Fe at 2.06 Å, 3 Na at 2.49–2.90 Å
O ×1 at 0.0795 0.3205 0.9005; neighbours 1 P at 1.55 Å, 1 Fe at 2.07 Å, 1 Li at 2.12 Å, 2 Na at 2.37–2.88 Å
O ×1 at 0.7805 0.1350 0.2590; neighbours 1 C at 1.28 Å, 1 Fe at 2.27 Å, 2 Na at 2.36–2.39 Å
O ×1 at 0.7761 0.1421 0.7587; neighbours 1 C at 1.29 Å, 1 Fe at 2.29 Å, 3 Na at 2.35–2.49 Å
O ×1 at 0.7779 0.1174 0.4760; neighbours 1 C at 1.29 Å, 1 Fe at 2.18 Å, 3 Na at 2.28–2.59 Å
O ×1 at 0.7693 0.1203 0.9754; neighbours 1 C at 1.28 Å, 1 Fe at 2.19 Å, 2 Na at 2.29–2.52 Å
O ×1 at 0.2462 0.1011 0.1312; neighbours 1 C at 1.28 Å, 1 Li at 2.05 Å, 2 Na at 2.33–2.48 Å
O ×1 at 0.2885 0.0814 0.6584; neighbours 1 C at 1.27 Å, 3 Na at 2.26–2.35 Å
Volume 292.2 Å³ per formula unit, formation energy -56.64 eV per formula unit